Polymorphs of HoCl3O12 (calculated, from a machine-learned potential, ±2 kcal/mol)

a) P6_3/m, 200.9 Å³ per formula unit, relative energy 0.0 kcal/mol
   Ho: 9 O at 2.35–2.44 Å, 3 Cl at 3.67 Å
   Cl: 4 O at 1.40–1.45 Å, 1 Ho at 3.67 Å
   O: 1 Cl at 1.40 Å
   O: 1 Cl at 1.44 Å, 1 Ho at 2.44 Å
   O: 1 Cl at 1.45 Å, 1 Ho at 2.35 Å
b) R3c, 229.7 Å³ per formula unit, relative energy 3.9 kcal/mol
   Ho: 9 O at 2.33–2.42 Å, 6 Cl at 3.02–3.64 Å
   Cl: 4 O at 1.40–1.46 Å, 2 Ho at 3.02–3.64 Å
   O: 1 Cl at 1.46 Å, 1 Ho at 2.42 Å
   O: 1 Cl at 1.45 Å, 1 Ho at 2.33 Å
   O: 1 Cl at 1.40 Å
   O: 1 Cl at 1.46 Å, 1 Ho at 2.42 Å

* * *

Lowest-energy products of mixtures of solids, 0 K

11 HoCl3 + 11 Pm → 6 Ho + Ho5Cl11 + 11 PmCl2
Formation energies (eV): HoCl3 -10.0272; Pm 0.0000; Ho 0.0000; Ho5Cl11 -38.6363; PmCl2 -7.2865.
ΔE = 6×(0.0000) + 1×(-38.6363) + 11×(-7.2865) − 11×(-10.0272) − 11×(0.0000) ≈ -8.49 ± 0.8 eV

HgO + PbO2: no products of lower energy found

18 SnF2 + 6 PdF4 → Sn3F8 + 13 SnF4 + 2 Pd3Sn
Formation energies (eV): SnF2 -7.0716; PdF4 -5.6708; Sn3F8 -27.8872; SnF4 -12.9116; Pd3Sn -2.3610.
ΔE = 1×(-27.8872) + 13×(-12.9116) + 2×(-2.3610) − 18×(-7.0716) − 6×(-5.6708) ≈ -39.15 ± 0.3 eV

SrBr2 + SnBr4: no products of lower energy found

GaCl3 + SbCl3 → GaSbCl6
Formation energies (eV): GaCl3 -5.41; SbCl3 -4.05; GaSbCl6 -9.51.
ΔE = 1×(-9.51) − 1×(-5.41) − 1×(-4.05) = -0.05 ± 0.06 eV

ThBr4 + Cu: no products of lower energy found

NiS + Er2S3: no products of lower energy found

CaBr2 + HoBr3: no products of lower energy found

AsI3 + CeI3: no products of lower energy found

SiBr4 + FeBr2: no products of lower energy found

* * *

HoCl3 + Hg2Cl2: no products of lower energy found
3 CoO + 2 Ce = 3 Co + Ce2O3   −1113 ± 15 kJ/mol
3 Tl2Te + 2 Tm = 6 Tl + Tm2Te3   −563 ± 40 kJ/mol
FeCl3 + Tm = Fe + TmCl3   −594 ± 10 kJ/mol

* * *

15 HoCl3 + 4 U = 3 Ho5Cl11 + 4 UCl3   -2.15 ± 0.8 eV
XeF6 + RbF: no products of lower energy found
Ho2Te3 + Na2Te: no products of lower energy found
SnI4 + SiI4: no products of lower energy found
EuN + Nd = Eu + NdN   -0.70 ± 0.3 eV
Al2O3 + Er2O3 = 2 ErAlO3   -0.55 ± 0.17 eV
PbCl2 + BeCl2: no products of lower energy found
2 InI3 + 2 Sn = InI + InSn2I5   -0.59 ± 0.2 eV
14 Lu2Te3 + 21 Pu = Lu11Te4 + 17 LuTe + 21 PuTe   -7.18 ± 1.5 eV
ErI3 + Rh: no products of lower energy found

* * *

Polymorphs of MgHo2Cr2O8 (±7 meV/atom)

A) C2, 166.9 Å³ per formula unit, energy above the lowest 0 meV/atom; a = 6.297 Å, b = 10.117 Å, c = 6.113 Å, β = 121.0 °
   Ho: 8 O at 2.22–2.49 Å
   Mg: 6 O at 1.95–2.58 Å
   Cr: 4 O at 1.73–1.84 Å
   O: 1 Cr at 1.73–1.84 Å, 2 Ho at 2.22–2.49 Å, 0 to 1 Mg at 1.95–2.58 Å

B) C2, 175.3 Å³ per formula unit, energy above the lowest 4 meV/atom; a = 6.444 Å, b = 14.176 Å, c = 4.954 Å, β = 129.2 °
   Ho: 6 O at 2.17–2.40 Å
   Mg: 4 O at 1.94–1.97 Å
   Cr: 6 O at 1.84–2.17 Å
   O: 1 to 2 Cr at 1.84–2.17 Å, 1 to 2 Ho at 2.17–2.40 Å, 0 to 1 Mg at 1.94–1.97 Å

* * *

Polymorphs of Cs3HoO3 (±5 kJ/mol)

a) P2_1/c, 182.2 Å³ per formula unit, relative energy 0.0 kJ/mol; a = 8.067 Å, b = 7.487 Å, c = 12.106 Å, β = 94.6 °
   Cs (0.648, 0.841, 0.575): 5 O at 2.88–4.02 Å
   Cs (0.058, 0.122, 0.659): 7 O at 2.91–3.90 Å
   Cs (0.618, 0.318, 0.689): 5 O at 2.82–3.44 Å
   Ho (0.156, 0.590, 0.571): 4 O at 2.09–2.20 Å
   O (0.250, 0.850, 0.553): 1 Ho at 2.10 Å, 6 Cs at 2.91–3.44 Å
   O (0.890, 0.551, 0.587): 2 Ho at 2.19 Å, 5 Cs at 2.91–3.90 Å
   O (0.292, 0.450, 0.697): 1 Ho at 2.09 Å, 6 Cs at 2.82–4.02 Å

b) C2/m, 183.5 Å³ per formula unit, relative energy 8.9 kJ/mol; a = 7.870 Å, b = 12.556 Å, c = 7.562 Å, β = 100.7 °
   Cs (0.643, 0.000, 0.352): 5 O at 2.77–3.30 Å
   Cs (0.500, 0.292, 0.500): 6 O at 2.88–3.75 Å
   Cs (0.500, 0.235, 0.000): 6 O at 3.06–3.64 Å
   Ho (0.828, 0.000, 0.847): 4 O at 2.10–2.18 Å
   O (0.894, 0.000, 0.140): 2 Ho at 2.17 Å, 5 Cs at 2.77–3.75 Å
   O (0.700, 0.137, 0.731): 1 Ho at 2.10 Å, 6 Cs at 2.88–3.31 Å

* * *

Polymorphs of Cs8Na4Y3HoCl24 (±6 kcal/mol)

A) Pmmm, 1199.1 Å³ per formula unit, relative energy 0.0 kcal/mol; a = 7.511 Å, b = 10.623 Å, c = 15.029 Å
   Cs: 12 Cl at 3.75 Å
   Na: 6 Cl at 2.70 Å
   Y: 6 Cl at 2.61 Å
   Ho: 6 Cl at 2.60 Å
   Cl: 0 to 1 Y at 2.61 Å, 1 Na at 2.70 Å, 4 Cs at 3.75 Å, 0 to 1 Ho at 2.60 Å
B) P4/mmm, 1196.8 Å³ per formula unit, relative energy 0.1 kcal/mol; a = 7.507 Å, c = 21.234 Å
   Cs: 12 Cl at 3.75 Å
   Na: 6 Cl at 2.70 Å
   Y: 6 Cl at 2.61 Å
   Ho: 6 Cl at 2.60 Å
   Cl: 0 to 1 Y at 2.61 Å, 1 Na at 2.70 Å, 4 Cs at 3.75 Å, 0 to 1 Ho at 2.60 Å

* * *

Polymorphs of CsHoS2 (±0.6 kcal/mol)

1) P6_3/mmc, 112.9 Å³ per formula unit, energy above the lowest 0.0 kcal/mol; a = 4.054 Å, c = 15.860 Å
   Cs (0.333, 0.667, 0.250): 6 S at 3.44 Å
   Ho (0.000, 0.000, 0.500): 6 S at 2.75 Å
   S (0.333, 0.667, 0.909): 3 Ho at 2.75 Å, 3 Cs at 3.44 Å
2) R-3m, 113.1 Å³ per formula unit, energy above the lowest 0.2 kcal/mol; a = 4.054 Å, c = 23.830 Å
   Cs (0.000, 0.000, 0.000): 6 S at 3.44 Å
   Ho (0.667, 0.333, 0.833): 6 S at 2.75 Å
   S (0.333, 0.667, 0.894): 3 Ho at 2.75 Å, 3 Cs at 3.44 Å

* * *

Polymorphs of MgCuHo2Si4O12 (±3 kcal/mol)

1) P1, 250.1 Å³ per formula unit, relative energy 1.3 kcal/mol; a = 5.142 Å, b = 7.253 Å, c = 7.608 Å, α = 63.1 °, β = 88.3 °, γ = 81.5 °
   Ho: 7 O at 2.21–2.94 Å
   Mg: 4 O at 1.99–2.34 Å
   Cu: 2 O at 1.91–1.94 Å
   Si: 4 O at 1.59–1.68 Å
   O: 1 to 2 Si at 1.59–1.68 Å, 0 to 1 Cu at 1.91–1.94 Å, 0 to 2 Ho at 2.21–2.94 Å, 0 to 1 Mg at 1.99–2.34 Å
2) Cm, 250.1 Å³ per formula unit, relative energy 0.0 kcal/mol; a = 7.282 Å, b = 13.724 Å, c = 5.103 Å, β = 101.2 °
   Ho: 7 O at 2.22–3.02 Å
   Mg: 5 O at 2.00–2.37 Å
   Cu: 2 O at 2.08 Å
   Si: 4 O at 1.60–1.66 Å
   O: 1 to 2 Si at 1.60–1.66 Å, 0 to 1 Cu at 2.08 Å, 0 to 1 Mg at 2.00–2.37 Å, 0 to 2 Ho at 2.22–3.02 Å

* * *

HoCuE, E = Ge, Sn and Pb, space group P6_3mc (No. 186) (±0.05 eV/atom)

- HoCuGe: a 4.223 Å, c 7.110 Å, volume per formula unit 54.9 Å³, E–Cu distance 2.47 Å, formation energy from the elements -0.792 eV/atom
- HoCuSn: a 4.471 Å, c 7.188 Å, volume per formula unit 62.2 Å³, E–Cu distance 2.66 Å, formation energy from the elements -0.733 eV/atom
- HoCuPb: a 4.521 Å, c 7.250 Å, volume per formula unit 64.2 Å³, E–Cu distance 2.69 Å, formation energy from the elements -0.574 eV/atom